## Solid-state reactions, energies at 0 K (calculated)

Gd2Te3 + 2 LuBr3 ⟶ 2 GdBr3 + Lu2Te3   -0.57 ± 0.4 eV
2 CdBr2 + ZrO2 ⟶ 2 CdO + ZrBr4   5.18 ± 0.15 eV
3 Ag2S + 2 AlI3 ⟶ 6 AgI + Al2S3   -3.28 ± 0.4 eV
3 MgCl2 + 2 ScF3 ⟶ 3 MgF2 + 2 ScCl3   -0.50 ± 0.12 eV
LaCl3 + GdBr3 ⟶ LaBr3 + GdCl3   -0.15 ± 0.06 eV
4 LiI + HfBr4 ⟶ 4 LiBr + HfI4   -0.81 ± 0.09 eV

---

## Gd2Ti2O7 polymorphs (±1.7 kcal/mol)

1) Cm, 130.8 Å³ per formula unit, energy above the lowest 8.6 kcal/mol; a = 12.464 Å, b = 7.162 Å, c = 23.839 Å, β = 100.4 °
   Gd: 7 to 8 O at 2.15–3.20 Å
   Ti: 6 to 7 O at 1.79–2.48 Å
   O: 0 to 3 Ti at 1.79–2.48 Å, 1 to 4 Gd at 2.15–3.20 Å
2) Fd-3m, 130.0 Å³ per formula unit, energy above the lowest 0.0 kcal/mol; a = 10.132 Å
   Gd: 8 O at 2.19–2.50 Å
   Ti: 6 O at 1.96 Å
   O: 2 to 4 Gd at 2.19–2.50 Å, 0 to 2 Ti at 1.96 Å

---

## Gd2TiO5 polymorphs (±5 kJ/mol)

A) Pnma, 109.8 Å³ per formula unit, relative energy 0.0 kJ/mol
   Gd: 7 O at 2.34–2.38 Å
   Gd: 7 O at 2.30–2.41 Å
   Ti: 5 O at 1.77–1.96 Å
   O: 1 Ti at 1.90 Å, 3 Gd at 2.30–2.34 Å
   O: 1 Ti at 1.89 Å, 3 Gd at 2.35–2.37 Å
   O: 4 Gd at 2.31–2.37 Å
   O: 1 Ti at 1.77 Å, 2 Gd at 2.39 Å
   O: 2 Ti at 1.96 Å, 2 Gd at 2.38–2.41 Å
B) Pnma, 105.6 Å³ per formula unit, relative energy 32.8 kJ/mol
   Gd: 8 O at 2.27–3.27 Å
   Gd: 6 O at 2.23–2.35 Å
   Ti: 6 O at 1.81–2.63 Å
   O: 4 Gd at 2.23–2.35 Å
   O: 3 Ti at 1.92–2.63 Å, 1 Gd at 2.63 Å
   O: 1 Ti at 1.98 Å, 3 Gd at 2.33 Å
   O: 1 Ti at 1.95 Å, 3 Gd at 2.27–2.35 Å
   O: 1 Ti at 1.81 Å, 3 Gd at 2.35–3.27 Å
C) P2_1/c, 113.1 Å³ per formula unit, relative energy 43.9 kJ/mol
   Gd: 7 O at 2.25–2.58 Å
   Gd: 7 O at 2.27–2.45 Å
   Ti: 4 O at 1.78–1.85 Å
   O: 1 Ti at 1.84 Å, 3 Gd at 2.43–2.58 Å
   O: 4 Gd at 2.25–2.37 Å
   O: 1 Ti at 1.85 Å, 3 Gd at 2.30–2.45 Å
   O: 1 Ti at 1.81 Å, 2 Gd at 2.33–2.35 Å
   O: 1 Ti at 1.78 Å, 2 Gd at 2.27–2.37 Å

---

## Isostructural Gd2JTl, J = Zn, Cd and Hg, Fm-3m (No. 225) (±5 kJ/mol per atom)

compound,a (Å),volume per formula unit (Å³),J–Gd distance (Å),energy of formation (kJ/mol)
Gd2ZnTl,7.397,101.2,3.20,-167
Gd2CdTl,7.510,105.9,3.25,-177
Gd2HgTl,7.483,104.8,3.24,-226

---

## Gd2V2O7 polymorphs (±7 kJ/mol)

A) P-1, 140.3 Å³ per formula unit, energy above the lowest 26.7 kJ/mol; a = 6.682 Å, b = 6.803 Å, c = 6.887 Å, α = 88.1 °, β = 63.9 °, γ = 86.0 °
   Gd: 8 O at 2.19–3.19 Å
   V: 4 to 5 O at 1.67–2.00 Å
   O: 1 to 2 V at 1.67–2.00 Å, 2 to 3 Gd at 2.19–3.19 Å
B) Fd-3m, 126.7 Å³ per formula unit, energy above the lowest 0.0 kJ/mol; a = 10.044 Å
   Gd: 8 O at 2.17–2.47 Å
   V: 6 O at 1.94 Å
   O: 0 to 2 V at 1.94 Å, 2 to 4 Gd at 2.17–2.47 Å

---

## Na3GdV2O8 polymorphs (±9 kJ/mol)

A) Cc, 187.0 Å³ per formula unit, energy above the lowest 0.0 kJ/mol
   Na: 6 O at 2.26–2.97 Å
   Gd: 8 O at 2.26–3.22 Å
   V: 4 O at 1.68–1.74 Å
   O: 1 V at 1.68–1.74 Å, 1 to 4 Na at 2.26–2.97 Å, 0 to 2 Gd at 2.26–3.22 Å

B) P-3m1, 206.6 Å³ per formula unit, energy above the lowest 111.9 kJ/mol
   Na: 6 to 10 O at 2.16–2.95 Å
   Gd: 6 O at 2.25 Å
   V: 4 O at 1.64–1.74 Å
   O: 1 V at 1.64–1.74 Å, 1 to 4 Na at 2.16–2.95 Å, 0 to 1 Gd at 2.25 Å

---

## KSrGdWO6 polymorphs (±1.5 kcal/mol)

A) P4_2, 141.0 Å³ per formula unit, relative energy 0.0 kcal/mol; a = 8.290 Å, c = 8.208 Å
   K: 12 O at 2.72–3.18 Å
   Sr: 12 O at 2.51–3.36 Å
   Gd: 6 O at 2.23–2.30 Å
   W: 6 O at 1.90–1.95 Å
   O: 1 W at 1.90–1.95 Å, 1 Gd at 2.23–2.30 Å, 2 Sr at 2.51–3.36 Å, 2 K at 2.72–3.18 Å

B) F-43m, 143.3 Å³ per formula unit, relative energy 6.4 kcal/mol; a = 8.306 Å
   K: 12 O at 2.94 Å
   Sr: 12 O at 2.94 Å
   Gd: 6 O at 2.24 Å
   W: 6 O at 1.91 Å
   O: 1 W at 1.91 Å, 1 Gd at 2.24 Å, 2 K at 2.94 Å, 2 Sr at 2.94 Å

---

## KGdSnWO6 polymorphs

1) R3m, 148.8 Å³ per formula unit, energy above the lowest 0.0 kcal/mol; a = 6.045 Å, c = 14.108 Å
   K (0.333, 0.667, 0.910): 12 O at 2.80–3.08 Å
   Gd (0.333, 0.667, 0.659): 6 O at 2.21–2.39 Å
   Sn (0.333, 0.667, 0.371): 3 O at 2.15 Å
   W (0.333, 0.667, 0.157): 6 O at 1.82–2.08 Å
   O (0.050, 0.525, 0.260): 1 W at 2.08 Å, 1 Sn at 2.15 Å, 1 Gd at 2.21 Å, 2 K at 3.04 Å
   O (0.639, 0.820, 0.096): 1 W at 1.82 Å, 1 Gd at 2.39 Å, 2 K at 2.80–3.08 Å

2) P4_2/mmc, 143.3 Å³ per formula unit, energy above the lowest 29.1 kcal/mol; a = 5.880 Å, c = 8.288 Å
   K (0.000, 0.000, 0.250): 12 O at 2.94–2.98 Å
   Gd (0.500, 0.000, 0.500): 6 O at 2.24 Å
   Sn (0.500, 0.500, 0.750): 8 O at 2.90 Å
   W (0.500, 0.000, 0.000): 6 O at 1.91 Å
   O (0.277, 0.763, 0.000): 1 W at 1.92 Å, 1 Gd at 2.24 Å, 2 Sn at 2.90 Å, 2 K at 2.98 Å
   O (0.500, 0.000, 0.770): 1 W at 1.91 Å, 1 Gd at 2.24 Å, 2 K at 2.94 Å